Crystal structures (calculated, from a machine-learned potential, ±0.03 eV/atom)

TlNbO3
Space group P1 (No. 1), 40 atoms in the conventional cell
Cell: a = 7.523 Å, b = 7.524 Å, c = 12.944 Å, α = 73.64 °, β = 73.32 °, γ = 60.01 °
Nb ×1 at 0.5221 0.4938 0.0015; neighbours 6 O at 1.89–2.13 Å
Nb ×1 at 0.0038 0.9728 0.0058; neighbours 6 O at 1.89–2.12 Å
Nb ×1 at 0.4919 0.0151 0.9926; neighbours 6 O at 1.90–2.12 Å
Nb ×1 at 0.7702 0.2503 0.7492; neighbours 6 O at 1.88–2.13 Å
Nb ×1 at 0.9846 0.0300 0.4936; neighbours 6 O at 1.89–2.12 Å
Nb ×1 at 0.4710 0.5129 0.5122; neighbours 6 O at 1.89–2.11 Å
Nb ×1 at 0.9768 0.5321 0.4946; neighbours 6 O at 1.89–2.10 Å
Nb ×1 at 0.2668 0.7469 0.2488; neighbours 6 O at 1.90–2.09 Å
Tl ×1 at 0.2648 0.2433 0.7507; neighbours 6 O at 2.67–2.86 Å
Tl ×1 at 0.8572 0.7298 0.7539; neighbours 5 O at 2.45–2.98 Å
Tl ×1 at 0.3280 0.7674 0.7479; neighbours 5 O at 2.48–2.92 Å
Tl ×1 at 0.4804 0.0147 0.5012; neighbours 6 O at 2.68–2.82 Å
Tl ×1 at 0.2497 0.2500 0.2463; neighbours 6 O at 2.69–2.83 Å
Tl ×1 at 0.7300 0.1832 0.2613; neighbours 6 O at 2.56–3.04 Å
Tl ×1 at 0.0032 0.4866 0.0069; neighbours 6 O at 2.71–2.78 Å
Tl ×1 at 0.7683 0.6813 0.2467; neighbours 6 O at 2.59–3.00 Å
O ×1 at 0.2233 0.0864 0.9702; neighbours 2 Nb at 1.90–2.10 Å, 2 Tl at 2.72–2.75 Å
O ×1 at 0.5926 0.4620 0.8480; neighbours 2 Nb at 1.95–2.00 Å, 1 Tl at 2.48 Å
O ×1 at 0.9014 0.4087 0.6568; neighbours 2 Nb at 1.88–2.08 Å, 2 Tl at 2.86 Å
O ×1 at 0.2208 0.7157 0.9655; neighbours 2 Nb at 1.90–2.13 Å, 2 Tl at 2.67–2.78 Å
O ×1 at 0.5228 0.4189 0.6597; neighbours 2 Nb at 1.92–2.11 Å, 2 Tl at 2.69 Å
O ×1 at 0.5941 0.7121 0.9738; neighbours 2 Nb at 1.89–2.07 Å, 2 Tl at 2.77–2.98 Å
O ×1 at 0.7113 0.6015 0.4682; neighbours 2 Nb at 1.90–2.11 Å, 2 Tl at 2.71–2.79 Å
O ×1 at 0.5998 0.0831 0.8428; neighbours 2 Nb at 1.91–2.13 Å, 2 Tl at 2.67–2.73 Å
O ×1 at 0.9642 0.0989 0.8463; neighbours 2 Nb at 1.89–2.05 Å, 2 Tl at 2.81–2.88 Å
O ×1 at 0.8955 0.7882 0.5379; neighbours 2 Nb at 1.91–2.12 Å, 2 Tl at 2.66–2.82 Å
O ×1 at 0.2713 0.7887 0.5300; neighbours 2 Nb at 1.89–2.09 Å, 2 Tl at 2.74–2.92 Å
O ×1 at 0.9014 0.0391 0.6558; neighbours 2 Nb at 1.95–2.02 Å, 1 Tl at 2.45 Å
O ×1 at 0.0804 0.9738 0.3436; neighbours 2 Nb at 1.96–2.05 Å, 2 Tl at 2.66–2.79 Å
O ×1 at 0.7113 0.2286 0.4711; neighbours 2 Nb at 1.89–2.09 Å, 2 Tl at 2.79 Å
O ×1 at 0.0331 0.9025 0.1560; neighbours 2 Nb at 1.91–2.07 Å, 2 Tl at 2.56–3.00 Å
O ×1 at 0.4112 0.8996 0.1590; neighbours 2 Nb at 1.90–2.12 Å, 2 Tl at 2.72–2.74 Å
O ×1 at 0.0834 0.2275 0.4699; neighbours 2 Nb at 1.89–2.10 Å, 2 Tl at 2.68–2.80 Å
O ×1 at 0.2719 0.4159 0.5339; neighbours 2 Nb at 1.90–2.10 Å, 2 Tl at 2.71–2.74 Å
O ×1 at 0.4120 0.2736 0.0320; neighbours 2 Nb at 1.90–2.10 Å, 2 Tl at 2.69–2.74 Å
O ×1 at 0.0872 0.6014 0.3475; neighbours 2 Nb at 1.89–2.09 Å, 2 Tl at 2.78–2.83 Å
O ×1 at 0.4615 0.5951 0.3459; neighbours 2 Nb at 1.90–2.08 Å, 2 Tl at 2.59–3.04 Å
O ×1 at 0.7811 0.2766 0.0366; neighbours 2 Nb at 1.89–2.12 Å, 2 Tl at 2.71–2.75 Å
O ×1 at 0.3962 0.5343 0.1567; neighbours 2 Nb at 1.94–2.00 Å, 2 Tl at 2.71–2.90 Å
O ×1 at 0.7841 0.9040 0.0301; neighbours 2 Nb at 1.89–2.08 Å, 2 Tl at 2.78–2.84 Å
Volume 74.9 Å³ per formula unit, formation energy -2.255 eV/atom

Tl16Nb16O53
Space group P1 (No. 1), 85 atoms in the conventional cell
Cell: a = 10.594 Å, b = 10.652 Å, c = 13.017 Å, α = 65.95 °, β = 66.15 °, γ = 89.74 °
Nb: neighbours 6 O at 1.84–2.27 Å
Tl: neighbours 6 to 8 O at 2.01–3.09 Å
O: neighbours 0 to 2 Nb at 1.84–2.27 Å, 1 to 4 Tl at 2.01–3.09 Å
Volume 1204.1 Å³ per formula unit, formation energy -2.162 eV/atom

TlNbV2O8
Space group Pnma (No. 62), 48 atoms in the conventional cell
Cell: a = 14.715 Å, b = 5.602 Å, c = 8.640 Å
Nb ×4 at 0.6164 0.7500 0.8050; neighbours 6 O at 1.92–2.01 Å
Tl ×4 at 0.8765 0.7500 0.9385; neighbours 7 O at 2.66–3.09 Å
V ×4 at 0.7866 0.7500 0.5061; neighbours 4 O at 1.61–1.78 Å
V ×4 at 0.5313 0.7500 0.2048; neighbours 4 O at 1.62–1.78 Å
O ×8 at 0.7018 0.5083 0.8952; neighbours 1 V at 1.74 Å, 1 Nb at 2.01 Å, 1 Tl at 2.93 Å
O ×8 at 0.5338 0.5016 0.7356; neighbours 1 V at 1.78 Å, 1 Nb at 1.94 Å, 1 Tl at 3.09 Å
O ×4 at 0.6832 0.7500 0.6140; neighbours 1 V at 1.78 Å, 1 Nb at 1.92 Å
O ×4 at 0.5527 0.7500 0.0108; neighbours 1 V at 1.71 Å, 1 Nb at 2.01 Å
O ×4 at 0.8677 0.7500 0.6314; neighbours 1 V at 1.61 Å, 1 Tl at 2.66 Å
O ×4 at 0.8749 0.2500 0.8020; neighbours 1 V at 1.62 Å, 2 Tl at 3.04 Å
Volume 178.1 Å³ per formula unit, formation energy -2.332 eV/atom